Crystal structure (computed, from a machine-learned potential, ±1.2 kcal/mol per atom)

### HfH3
Space group P6_3/m (No. 176), 8 atoms in the conventional cell
Cell: a = 5.153 Å, c = 3.043 Å
Hf ×2 at 0.6667 0.3333 0.2500; neighbours 9 H at 2.02 Å
H ×6 at 0.3947 0.3093 0.7500; neighbours 3 Hf at 2.02 Å
Volume 35.0 Å³ per formula unit, formation energy -31 kcal/mol

* * *

Crystal structure (±0.7 kcal/mol per atom)

BeReO3
Space group Pm (No. 6), 5 atoms in the conventional cell
Cell: a = 4.046 Å, b = 3.038 Å, c = 4.626 Å, β = 112.38 °
Be ×1 at 0.5426 0.0000 0.4527
Re ×1 at 0.1341 0.5000 0.7919
O ×1 at 0.9576 0.0000 0.4935
O ×1 at 0.5683 0.5000 0.6657
O ×1 at 0.2973 0.0000 0.0962
Volume 52.6 Å³ per formula unit, formation energy -205 kcal/mol